Relaxed crystal structure (computed, from a machine-learned potential, ±0.05 eV per atom)

### HoCu2Ge2
Space group I4/mmm (No. 139), 10 atoms in the conventional cell
Cell: a = 4.000 Å, c = 10.249 Å
Ho ×2 at 0.5000 0.5000 0.5000
Cu ×4 at 0.0000 0.5000 0.2500
Ge ×4 at 0.5000 0.5000 0.1182
Volume 82.0 Å³ per formula unit, formation energy −2.90 eV per formula unit